Relaxed crystal structure (computed, machine-learned potential, ±0.05 eV per atom)

### TiPdGa
Space group P6_3/mmc (No. 194), 6 atoms in the conventional cell
Cell: a = 4.387 Å, c = 5.392 Å
Ti ×2 at 0.0000 0.0000 0.0000; neighbours 2 Ti at 2.70 Å, 6 Ga at 2.87 Å, 6 Pd at 2.87 Å
Ga ×2 at 0.3333 0.6667 0.7500; neighbours 5 Pd at 2.53–2.70 Å, 6 Ti at 2.87 Å
Pd ×2 at 0.3333 0.6667 0.2500; neighbours 5 Ga at 2.53–2.70 Å, 6 Ti at 2.87 Å
Volume 44.9 Å³ per formula unit, formation energy -2.13 eV per formula unit
Same arrangement of atoms: CoNiGe, FeNiSn, CrMnSb, NiCuIn